Relaxed crystal structures (computed, ±0.05 eV/atom)

SrGdEuSbO6
Space group P-1 (No. 2), 20 atoms in the conventional cell
Cell: a = 5.814 Å, b = 5.881 Å, c = 8.249 Å, α = 90.05 °, β = 90.29 °, γ = 90.02 °
Sr ×2; neighbours 10 O at 2.52–3.35 Å
Eu ×2; neighbours 8 O at 2.51–2.95 Å
Gd ×1; neighbours 6 O at 2.26 Å
Gd ×1; neighbours 6 O at 2.26 Å
Sb ×1; neighbours 6 O at 1.98 Å
Sb ×1; neighbours 6 O at 1.98 Å
O ×2; neighbours 1 Sb at 1.98 Å, 1 Gd at 2.26 Å, 2 Sr at 2.54–2.94 Å, 1 Eu at 2.79 Å
O ×2; neighbours 1 Sb at 1.98 Å, 1 Gd at 2.26 Å, 2 Eu at 2.54–2.95 Å, 1 Sr at 2.77 Å
O ×2; neighbours 1 Sb at 1.99 Å, 1 Gd at 2.27 Å, 2 Eu at 2.53–2.93 Å, 1 Sr at 2.78 Å
O ×2; neighbours 1 Sb at 1.99 Å, 1 Gd at 2.27 Å, 2 Sr at 2.54–2.92 Å, 1 Eu at 2.79 Å
O ×2; neighbours 1 Sb at 1.98 Å, 1 Gd at 2.26 Å, 2 Sr at 2.52–3.35 Å, 1 Eu at 2.64 Å
O ×2; neighbours 1 Sb at 1.98 Å, 1 Gd at 2.26 Å, 1 Eu at 2.51 Å, 2 Sr at 2.64–3.34 Å
Volume 141.0 Å³ per formula unit, formation energy -2.988 eV/atom

EuGdRh2
Space group Fm-3m (No. 225), 16 atoms in the conventional cell
Cell: a = 6.871 Å
Eu ×4; neighbours 8 Rh at 2.98 Å, 6 Gd at 3.44 Å, 12 Eu at 4.86 Å
Gd ×4; neighbours 8 Rh at 2.98 Å, 6 Eu at 3.44 Å, 12 Gd at 4.86 Å
Rh ×8; neighbours 4 Eu at 2.98 Å, 4 Gd at 2.98 Å, 6 Rh at 3.44 Å
Volume 81.1 Å³ per formula unit, formation energy -0.506 eV/atom